Lowest-energy products of mixtures of solids, 0 K (computed, from a machine-learned potential)

Pr2O3 + Dy2O3: no products of lower energy found

MnF4 + YbF3: no products of lower energy found

PmI3 + AlI3: no products of lower energy found

ZrF4 + Ga: no products of lower energy found

HfTe2 + 8 PtTe ⟶ HfPt3 + 5 PtTe2
Formation energies (eV): HfTe2 -2.971; PtTe -0.615; HfPt3 -4.422; PtTe2 -1.181.
ΔE = 1×(-4.422) + 5×(-1.181) − 1×(-2.971) − 8×(-0.615) ≈ -2.44 ± 0.6 eV

3 Eu2S3 + 2 Al ⟶ 5 EuS + EuAl2S4
Formation energies (eV): Eu2S3 -10.059; Al 0.000; EuS -4.955; EuAl2S4 -12.136.
ΔE = 5×(-4.955) + 1×(-12.136) − 3×(-10.059) − 2×(0.000) ≈ -6.73 ± 0.6 eV

3 SmF3 + La ⟶ LaF3 + 3 SmF2
Formation energies (eV): SmF3 -17.545; La 0.000; LaF3 -17.874; SmF2 -12.239.
ΔE = 1×(-17.874) + 3×(-12.239) − 3×(-17.545) − 1×(0.000) ≈ -1.96 ± 0.3 eV

BiBr3 + 2 Cu ⟶ BiBr + 2 CuBr
Formation energies (eV): BiBr3 -2.702; Cu 0.000; BiBr -0.938; CuBr -1.018.
ΔE = 1×(-0.938) + 2×(-1.018) − 1×(-2.702) − 2×(0.000) ≈ -0.27 ± 0.12 eV

Ga2Se3 + Tm2Se3: no products of lower energy found

BaF2 + XeF2: no products of lower energy found


MgF2 + Sm → Mg + SmF2   -0.56 ± 0.08 eV
MnO + Be → Mn + BeO   -2.25 ± 0.06 eV
Tb2S3 + Np → NpS + 2 TbS   -1.04 ± 0.5 eV
18 P2S3 + ReS2 → ReP4 + 8 P4S7   -0.87 ± 0.9 eV
SiO2 + Cr: no products of lower energy found
Al2Se3 + Ga2Se3: no products of lower energy found
GeSe2 + 4 Li → Ge + 2 Li2Se   -7.75 ± 0.3 eV
PtO2 + 4 Rb → Pt + 2 Rb2O   -5.00 ± 0.14 eV


GaF3 + Al → Ga + AlF3   -91 ± 2 kcal/mol
LiI + Tl: no products of lower energy found
CaS + Tl2S: no products of lower energy found
2 WCl6 + 6 Hg → 3 Hg2Cl2 + WCl2 + WCl4   -65 ± 9 kcal/mol
SmBr3 + AgBr: no products of lower energy found
Lu2Se3 + Bi2Se3: no products of lower energy found
CdBr2 + Ba → Cd + BaBr2   -106 ± 1.8 kcal/mol
BF3 + Mo: no products of lower energy found
Tc2O7 + Tl2O3: no products of lower energy found
Na2S + OsS2: no products of lower energy found


3 Ag2O + 2 Er ⟶ 6 Ag + Er2O3   -18.60 ± 0.2 eV
LaBr3 + 2 CsBr ⟶ Cs2LaBr5   -0.33 ± 0.06 eV